Relaxed crystal structure (computed, from a machine-learned potential, ±0.03 eV per atom)

### NaBaNdGe3O9
Space group P2_12_12_1 (No. 19), 60 atoms in the conventional cell
Cell: a = 5.849 Å, b = 11.618 Å, c = 12.820 Å
Ba ×4 at 0.6057 0.6149 0.0823; neighbours 9 O at 2.68–3.39 Å
Na ×4 at 0.5675 0.2802 0.1145; neighbours 6 O at 2.32–2.77 Å
Nd ×4 at 0.8812 0.0354 0.6411; neighbours 7 O at 2.31–3.07 Å
Ge ×4 at 0.6030 0.0879 0.8831; neighbours 4 O at 1.71–1.79 Å
Ge ×4 at 0.1086 0.7955 0.1878; neighbours 4 O at 1.71–1.79 Å
Ge ×4 at 0.9015 0.6407 0.3624; neighbours 4 O at 1.71–1.80 Å
O ×4 at 0.6386 0.9363 0.3226; neighbours 1 Ge at 1.72 Å, 1 Na at 2.32 Å, 1 Nd at 2.35 Å, 1 Ba at 2.80 Å
O ×4 at 0.8559 0.6895 0.8824; neighbours 1 Ge at 1.71 Å, 1 Nd at 2.38 Å, 2 Ba at 2.74–3.08 Å
O ×4 at 0.0048 0.5118 0.0302; neighbours 1 Ge at 1.71 Å, 1 Nd at 2.31 Å, 1 Ba at 2.71 Å
O ×4 at 0.8875 0.7707 0.4387; neighbours 2 Ge at 1.79 Å, 2 Na at 2.35–2.75 Å
O ×4 at 0.6132 0.8337 0.7365; neighbours 2 Ge at 1.79 Å, 1 Na at 2.77 Å, 1 Nd at 3.07 Å
O ×4 at 0.8610 0.8028 0.1163; neighbours 1 Ge at 1.72 Å, 1 Nd at 2.37 Å, 2 Ba at 2.68–3.07 Å
O ×4 at 0.6192 0.5982 0.7117; neighbours 2 Ge at 1.78 Å, 1 Na at 2.63 Å, 1 Ba at 3.39 Å
O ×4 at 0.8693 0.3810 0.8136; neighbours 1 Ge at 1.72 Å, 1 Nd at 2.38 Å, 1 Na at 2.39 Å, 1 Ba at 2.97 Å
O ×4 at 0.4632 0.4607 0.9369; neighbours 1 Ge at 1.71 Å, 1 Nd at 2.41 Å, 1 Ba at 2.72 Å
Volume 217.8 Å³ per formula unit, formation energy −38.80 eV per formula unit


Relaxed crystal structures (±0.7 kcal/mol per atom)

CrNb4C2S4
Space group P2/m (No. 10), 11 atoms in the conventional cell
Cell: a = 5.718 Å, b = 3.309 Å, c = 8.703 Å, β = 102.28 °
Nb ×2 at 0.3715 0.5000 0.6333; neighbours 3 C at 2.19–2.23 Å, 3 S at 2.52–2.56 Å
Nb ×2 at 0.8812 0.0000 0.6315; neighbours 3 C at 2.20–2.24 Å, 3 S at 2.54–2.58 Å, 1 Nb at 2.90 Å
Cr ×1 at 0.0000 0.0000 0.0000; neighbours 6 S at 2.39 Å
C ×1 at 0.5000 0.0000 0.5000; neighbours 6 Nb at 2.23 Å
C ×1 at 0.0000 0.5000 0.5000; neighbours 6 Nb at 2.19 Å
S ×2 at 0.2290 0.5000 0.1675; neighbours 2 Cr at 2.40 Å, 3 Nb at 2.56–2.58 Å
S ×2 at 0.7230 0.0000 0.1702; neighbours 1 Cr at 2.39 Å, 3 Nb at 2.52–2.54 Å
Volume 160.9 Å³ per formula unit, formation energy -256 kcal/mol

Zr4N3OF5
Space group P2_1/c (No. 14), 52 atoms in the conventional cell
Cell: a = 5.124 Å, b = 5.337 Å, c = 21.425 Å, β = 90.24 °
Zr ×4 at 0.6871 0.7087 0.6278; neighbours 3 N at 2.10–2.22 Å, 3 F at 2.15–2.24 Å, 1 O at 2.17 Å
Zr ×4 at 0.6911 0.2672 0.7500; neighbours 4 N at 2.12–2.20 Å, 4 F at 2.13–2.53 Å
Zr ×4 at 0.6995 0.7149 0.8716; neighbours 3 N at 2.10–2.13 Å, 4 F at 2.14–2.87 Å, 1 O at 2.27 Å
Zr ×4 at 0.3013 0.7330 0.4990; neighbours 2 N at 2.05–2.15 Å, 2 O at 2.11–2.26 Å, 4 F at 2.14–2.74 Å
N ×4 at 0.5311 0.9634 0.9380; neighbours 4 Zr at 2.05–2.22 Å
N ×4 at 0.5425 0.5054 0.1856; neighbours 4 Zr at 2.10–2.20 Å
N ×4 at 0.5450 0.9939 0.8123; neighbours 4 Zr at 2.10–2.17 Å
O ×4 at 0.4840 0.4637 0.9399; neighbours 4 Zr at 2.11–2.27 Å
F ×4 at 0.9233 0.6206 0.7516; neighbours 3 Zr at 2.13–2.87 Å
F ×4 at 0.9506 0.6169 0.5477; neighbours 3 Zr at 2.17–2.48 Å
F ×4 at 0.9743 0.6200 0.9488; neighbours 3 Zr at 2.14–2.74 Å
F ×4 at 0.0654 0.8616 0.6496; neighbours 3 Zr at 2.15–2.53 Å
F ×4 at 0.0695 0.8728 0.8484; neighbours 3 Zr at 2.14–2.51 Å
Volume 146.5 Å³ per formula unit, formation energy -934 kcal/mol

LiSn2P3O12
Space group P-1 (No. 2), 36 atoms in the conventional cell
Cell: a = 8.385 Å, b = 8.423 Å, c = 8.831 Å, α = 118.25 °, β = 90.35 °, γ = 119.41 °
Li ×2 at 0.7801 0.2549 0.4330; neighbours 5 O at 1.96–2.35 Å
Sn ×2 at 0.6420 0.7906 0.4377; neighbours 6 O at 1.99–2.05 Å
Sn ×2 at 0.8661 0.2117 0.0704; neighbours 6 O at 1.99–2.05 Å
P ×2 at 0.0388 0.0080 0.7535; neighbours 4 O at 1.52–1.55 Å
P ×2 at 0.4621 0.7177 0.7479; neighbours 4 O at 1.51–1.55 Å
P ×2 at 0.7489 0.2904 0.7471; neighbours 4 O at 1.50–1.55 Å
O ×2 at 0.2616 0.8883 0.4322; neighbours 1 P at 1.55 Å, 1 Li at 1.99 Å, 1 Sn at 2.05 Å
O ×2 at 0.8312 0.8379 0.3007; neighbours 1 P at 1.52 Å, 1 Sn at 2.00 Å
O ×2 at 0.8847 0.1275 0.2503; neighbours 1 P at 1.55 Å, 1 Li at 1.96 Å, 1 Sn at 2.05 Å
O ×2 at 0.7381 0.3390 0.2344; neighbours 1 P at 1.53 Å, 1 Sn at 2.02 Å, 1 Li at 2.26 Å
O ×2 at 0.3801 0.0838 0.0772; neighbours 1 P at 1.51 Å, 1 Sn at 2.00 Å
O ×2 at 0.1665 0.1525 0.3749; neighbours 1 P at 1.52 Å, 1 Sn at 2.00 Å
O ×2 at 0.5525 0.2571 0.7412; neighbours 1 P at 1.53 Å, 1 Sn at 2.01 Å
O ×2 at 0.9590 0.8590 0.0542; neighbours 1 P at 1.52 Å, 1 Sn at 1.99 Å
O ×2 at 0.1106 0.5043 0.2516; neighbours 1 P at 1.54 Å, 1 Sn at 2.03 Å, 1 Li at 2.35 Å
O ×2 at 0.4798 0.5296 0.6946; neighbours 1 P at 1.51 Å, 1 Sn at 1.99 Å
O ×2 at 0.4668 0.7636 0.5966; neighbours 1 P at 1.55 Å, 1 Li at 2.00 Å, 1 Sn at 2.04 Å
O ×2 at 0.8213 0.2993 0.9088; neighbours 1 P at 1.50 Å, 1 Sn at 2.00 Å
Volume 227.5 Å³ per formula unit, formation energy -993 kcal/mol